## Relaxed crystal structures (computed, machine-learned potential, ±0.7 kcal/mol per atom)

### K4Ti3Te9
Space group P2_1/c (No. 14), 64 atoms in the conventional cell
Cell: a = 8.982 Å, b = 8.008 Å, c = 29.097 Å, β = 92.33 °
K ×4 at 0.1135 0.2636 0.5170; neighbours 8 Te at 3.41–4.04 Å, 2 Ti at 4.21–4.42 Å, 3 K at 4.27–4.78 Å
K ×4 at 0.5668 0.2903 0.5661; neighbours 9 Te at 3.40–3.94 Å, 2 K at 4.27–4.57 Å, 2 Ti at 4.44–4.48 Å
K ×4 at 0.3714 0.2624 0.2324; neighbours 8 Te at 3.35–4.13 Å, 3 K at 4.21–4.71 Å, 3 Ti at 4.28–4.52 Å
K ×4 at 0.9274 0.2807 0.6817; neighbours 9 Te at 3.37–4.10 Å, 2 K at 4.21–4.57 Å, 2 Ti at 4.41–4.53 Å
Ti ×4 at 0.2487 0.2415 0.3727; neighbours 6 Te at 2.71–2.81 Å, 2 Ti at 3.02–3.04 Å, 4 K at 4.28–4.44 Å
Ti ×4 at 0.5800 0.3141 0.8687; neighbours 6 Te at 2.70–2.84 Å, 2 Ti at 3.02–3.04 Å, 3 K at 4.36–4.52 Å
Ti ×4 at 0.9163 0.3034 0.8847; neighbours 6 Te at 2.74–2.84 Å, 2 Ti at 3.04 Å, 2 K at 4.21–4.53 Å
Te ×4 at 0.0779 0.4749 0.4127; neighbours 2 Ti at 2.71–2.76 Å, 4 K at 3.37–3.73 Å
Te ×4 at 0.3794 0.5135 0.8238; neighbours 2 Ti at 2.70–2.78 Å, 4 K at 3.35–3.91 Å
Te ×4 at 0.8762 0.4892 0.0736; neighbours 2 Ti at 2.74–2.81 Å, 1 Te at 3.15 Å, 4 K at 3.41–3.83 Å
Te ×4 at 0.4308 0.4739 0.3365; neighbours 2 Ti at 2.72–2.81 Å, 4 K at 3.40–3.79 Å
Te ×4 at 0.0489 0.3334 0.7993; neighbours 2 Ti at 2.80 Å, 1 Te at 2.92 Å, 3 K at 3.57–3.64 Å
Te ×4 at 0.4314 0.3364 0.9503; neighbours 2 Ti at 2.78–2.81 Å, 2 Te at 3.00–3.15 Å, 3 K at 3.61–3.68 Å
Te ×4 at 0.7657 0.3425 0.3070; neighbours 2 Ti at 2.80–2.84 Å, 1 Te at 2.92 Å, 4 K at 3.74–4.13 Å
Te ×4 at 0.7244 0.3424 0.4459; neighbours 2 Ti at 2.78–2.84 Å, 1 Te at 3.00 Å, 4 K at 3.62–4.04 Å
Te ×4 at 0.2458 0.4058 0.1226; neighbours 2 Ti at 2.74 Å, 4 K at 3.52–3.72 Å
Volume 522.8 Å³ per formula unit, formation energy -347 kcal/mol

---

### TlSr2I5
Space group P2_1/c (No. 14), 32 atoms in the conventional cell
Cell: a = 9.809 Å, b = 8.859 Å, c = 14.162 Å, β = 90.12 °
Sr ×4 at 0.9980 0.5275 0.3211; neighbours 8 I at 3.36–3.52 Å
Sr ×4 at 0.7483 0.5768 0.0053; neighbours 7 I at 3.21–3.41 Å
Tl ×4 at 0.4969 0.5332 0.3253; neighbours 8 I at 3.44–3.82 Å
I ×4 at 0.4595 0.6694 0.0948; neighbours 2 Sr at 3.21–3.30 Å, 2 Tl at 3.44–3.50 Å
I ×4 at 0.7733 0.3336 0.1828; neighbours 3 Sr at 3.32–3.52 Å, 2 Tl at 3.76–3.82 Å
I ×4 at 0.7644 0.8087 0.2811; neighbours 3 Sr at 3.34–3.43 Å, 2 Tl at 3.57–3.64 Å
I ×4 at 0.7736 0.9611 0.0019; neighbours 3 Sr at 3.38–3.41 Å, 2 Tl at 3.67–3.69 Å
I ×4 at 0.9575 0.1640 0.4019; neighbours 4 Sr at 3.26–3.44 Å
Volume 307.7 Å³ per formula unit, formation energy -303 kcal/mol

---

### KBaVO4
Space group Pnma (No. 62), 28 atoms in the conventional cell
Cell: a = 7.739 Å, b = 5.843 Å, c = 10.327 Å
K ×4 at 0.3404 0.2500 0.9214; neighbours 10 O at 2.72–3.24 Å
Ba ×4 at 0.0086 0.2500 0.1938; neighbours 9 O at 2.67–3.16 Å
V ×4 at 0.7683 0.2500 0.9180; neighbours 4 O at 1.71 Å
O ×8 at 0.3011 0.9916 0.1598; neighbours 1 V at 1.71 Å, 2 Ba at 2.67–2.74 Å, 3 K at 2.90–3.24 Å
O ×4 at 0.6925 0.2500 0.0747; neighbours 1 V at 1.72 Å, 2 Ba at 2.74–2.78 Å, 3 K at 2.93–3.15 Å
O ×4 at 0.5112 0.7500 0.4224; neighbours 1 V at 1.71 Å, 1 K at 2.72 Å, 3 Ba at 2.81–3.16 Å
Volume 116.7 Å³ per formula unit, formation energy -456 kcal/mol